Relaxed crystal structures (calculated, machine-learned potential, ±1.2 kcal/mol per atom)

Gd3Ir4Ge13
Space group Pm-3n (No. 223), 40 atoms in the conventional cell
Cell: a = 8.948 Å
Gd ×6 at 0.0000 0.5000 0.7500
Ge ×2 at 0.5000 0.5000 0.5000
Ge ×24 at 0.8061 0.3550 0.5000
Ir ×8 at 0.7500 0.2500 0.7500
Volume 358.2 Å³ per formula unit, formation energy -253 kcal/mol

GdInO3
Space group P6_3cm (No. 185), 30 atoms in the conventional cell
Cell: a = 6.327 Å, c = 12.267 Å
Gd ×4 at 0.3333 0.6667 0.4610
Gd ×2 at 0.0000 0.0000 0.4979
In ×6 at 0.6664 0.0000 0.2267
O ×6 at 0.6936 0.0000 0.3966
O ×6 at 0.6391 0.0000 0.0581
O ×2 at 0.0000 0.0000 0.1977
O ×4 at 0.3333 0.6667 0.2522
Volume 70.9 Å³ per formula unit, formation energy -332 kcal/mol

Ta5Al3C
Space group P6_3/mcm (No. 193), 18 atoms in the conventional cell
Cell: a = 7.720 Å, c = 5.334 Å
Ta ×6 at 0.0000 0.7677 0.7500
Ta ×4 at 0.6667 0.3333 0.5000
Al ×6 at 0.0000 0.4086 0.7500
C ×2 at 0.0000 0.0000 0.5000
Volume 137.6 Å³ per formula unit, formation energy -88 kcal/mol

Na6Al5Ta3Si6S6O48
Space group P1 (No. 1), 222 atoms in the conventional cell
Cell: a = 8.504 Å, b = 14.854 Å, c = 21.795 Å, α = 89.41 °, β = 89.49 °, γ = 89.44 °
Na: neighbours 5 to 8 O at 2.22–3.03 Å
Ta: neighbours 6 O at 1.80–2.23 Å
Al: neighbours 4 to 6 O at 1.72–2.21 Å
Si: neighbours 4 O at 1.56–1.70 Å
S: neighbours 4 O at 1.43–1.53 Å
O: neighbours 0 to 1 Si at 1.56–1.70 Å, 0 to 1 Al at 1.72–2.21 Å, 0 to 3 Na at 2.22–3.03 Å, 0 to 1 S at 1.43–1.53 Å, 0 to 1 Ta at 1.80–2.23 Å
Volume 917.5 Å³ per formula unit, formation energy -4361 kcal/mol

Li2VSiCO7
Space group P2_1 (No. 4), 24 atoms in the conventional cell
Cell: a = 5.046 Å, b = 6.318 Å, c = 8.117 Å, β = 95.91 °
Li ×2 at 0.3026 0.2463 0.3984
Li ×2 at 0.7613 0.4492 0.2264
V ×2 at 0.3182 0.7597 0.1741
Si ×2 at 0.2241 0.2530 0.0808
C ×2 at 0.1659 0.7469 0.4516
O ×2 at 0.4161 0.7673 0.4261
O ×2 at 0.9170 0.2682 0.4097
O ×2 at 0.0126 0.7101 0.3172
O ×2 at 0.2931 0.0507 0.2005
O ×2 at 0.3445 0.4430 0.1978
O ×2 at 0.6209 0.7327 0.0863
O ×2 at 0.9096 0.2830 0.0254
Volume 128.7 Å³ per formula unit, formation energy -659 kcal/mol

Nb3Ni
Space group I4/mmm (No. 139), 8 atoms in the conventional cell
Cell: a = 3.896 Å, c = 8.589 Å
Nb ×2 at 0.5000 0.5000 0.0000
Nb ×4 at 0.0000 0.5000 0.2500
Ni ×2 at 0.0000 0.0000 0.0000
Volume 65.2 Å³ per formula unit, formation energy 8 kcal/mol